ErE2 in P6_3/mmc (No. 194): E = Mn, Tc and Re (calculated, from a machine-learned potential, ±1.2 kcal/mol per atom)

- ErMn2: a 5.364 Å, c 8.546 Å, formation energy -3 kcal/mol
- ErTc2: a 5.326 Å, c 8.761 Å, formation energy -16 kcal/mol
- ErRe2: a 5.365 Å, c 8.737 Å, formation energy -17 kcal/mol

---

Er3R in Pnma (No. 62): R = Co, Rh and Ir (±0.05 eV/atom)

| compound | a (Å) | b (Å) | c (Å) | volume per formula unit (Å³) | formation energy (eV/atom) |
| --- | --- | --- | --- | --- | --- |
| Er3Co | 6.920 | 9.160 | 6.152 | 97.5 | -0.161 |
| Er3Rh | 7.063 | 9.211 | 6.217 | 101.1 | -0.521 |
| Er3Ir | 7.192 | 9.024 | 6.236 | 101.2 | -0.578 |

---

Relaxed crystal structures

PrErZn2
Space group Fm-3m (No. 225), 16 atoms in the conventional cell
Cell: a = 7.177 Å
Pr ×4 at 0.5000 0.5000 0.5000
Er ×4 at 0.0000 0.0000 0.0000
Zn ×8 at 0.7500 0.2500 0.2500
Volume 92.4 Å³ per formula unit, formation energy -0.342 eV/atom

Er5Pt3
Space group P6_3/mcm (No. 193), 16 atoms in the conventional cell
Cell: a = 8.330 Å, c = 6.029 Å
Er ×4 at 0.6667 0.3333 0.0000
Er ×6 at 0.7478 0.7478 0.7500
Pt ×6 at 0.3934 0.3934 0.7500
Volume 181.1 Å³ per formula unit, formation energy -1.014 eV/atom

ErPt5
Space group P6/mmm (No. 191), 6 atoms in the conventional cell
Cell: a = 5.258 Å, c = 4.398 Å
Er ×1 at 0.0000 0.0000 0.0000
Pt ×3 at 0.5000 0.0000 0.5000
Pt ×2 at 0.3333 0.6667 0.0000
Volume 105.3 Å³ per formula unit, formation energy -0.624 eV/atom

Er5Pt4
Space group Pnma (No. 62), 36 atoms in the conventional cell
Cell: a = 7.341 Å, b = 14.412 Å, c = 7.444 Å
Er ×8 at 0.1540 0.6223 0.1663
Er ×8 at 0.9967 0.5932 0.6792
Er ×4 at 0.3169 0.7500 0.5088
Pt ×8 at 0.1843 0.4592 0.9664
Pt ×4 at 0.9502 0.7500 0.3876
Pt ×4 at 0.1830 0.7500 0.8563
Volume 196.9 Å³ per formula unit, formation energy -1.157 eV/atom

Er2Pt
Space group Pnma (No. 62), 12 atoms in the conventional cell
Cell: a = 7.028 Å, b = 4.661 Å, c = 8.639 Å
Er ×4 at 0.1460 0.2500 0.4215
Er ×4 at 0.0142 0.2500 0.8301
Pt ×4 at 0.7432 0.2500 0.4003
Volume 70.7 Å³ per formula unit, formation energy -0.951 eV/atom

Er2RuPt
Space group Fm-3m (No. 225), 16 atoms in the conventional cell
Cell: a = 6.753 Å
Er ×8 at 0.2500 0.7500 0.2500
Ru ×4 at 0.0000 0.0000 0.5000
Pt ×4 at 0.0000 0.0000 0.0000
Volume 77.0 Å³ per formula unit, formation energy -0.818 eV/atom

Er5Pt2Sb
Space group I4/mcm (No. 140), 32 atoms in the conventional cell
Cell: a = 7.708 Å, c = 13.052 Å
Er ×4 at 0.0000 0.0000 0.5000
Er ×16 at 0.6567 0.1567 0.1392
Sb ×4 at 0.5000 0.5000 0.2500
Pt ×8 at 0.6379 0.1379 0.5000
Volume 193.9 Å³ per formula unit, formation energy -1.060 eV/atom

ErPtSb
Space group F-43m (No. 216), 12 atoms in the conventional cell
Cell: a = 6.484 Å
Er ×4 at 0.0000 0.0000 0.0000
Sb ×4 at 0.5000 0.0000 0.0000
Pt ×4 at 0.2500 0.7500 0.2500
Volume 68.2 Å³ per formula unit, formation energy -1.307 eV/atom

---

ErE2 in P6_3/mmc (No. 194): E = Fe, Ru and Os (±1.2 kcal/mol per atom)

- ErFe2: a 5.137 Å, c 8.369 Å, shortest distance from E 2.55 Å, formation energy -6 kcal/mol
- ErRu2: a 5.219 Å, c 8.743 Å, shortest distance from E 2.54 Å, formation energy -22 kcal/mol
- ErOs2: a 5.269 Å, c 8.722 Å, shortest distance from E 2.55 Å, formation energy -23 kcal/mol

---

Relaxed crystal structures (±0.05 eV/atom)

### ErRh2Sn
Space group I4/mmm (No. 139), 8 atoms in the conventional cell
Cell: a = 4.459 Å, c = 6.970 Å
Er ×2 at 0.0000 0.0000 0.5000
Sn ×2 at 0.5000 0.5000 0.5000
Rh ×4 at 0.0000 0.5000 0.2500
Volume 69.3 Å³ per formula unit, formation energy -0.901 eV/atom

---

### TbErRh2
Space group Fm-3m (No. 225), 16 atoms in the conventional cell
Cell: a = 6.764 Å
Tb ×4 at 0.5000 0.5000 0.0000
Er ×4 at 0.0000 0.0000 0.5000
Rh ×8 at 0.7500 0.7500 0.2500
Volume 77.4 Å³ per formula unit, formation energy -0.866 eV/atom

---

### ErRh2Zn
Space group Fm-3m (No. 225), 16 atoms in the conventional cell
Cell: a = 6.347 Å
Er ×4 at 0.5000 0.0000 0.0000
Zn ×4 at 0.5000 0.5000 0.0000
Rh ×8 at 0.2500 0.7500 0.7500
Volume 63.9 Å³ per formula unit, formation energy -0.706 eV/atom

---

### ErRu3
Space group I4/mmm (No. 139), 8 atoms in the conventional cell
Cell: a = 3.994 Å, c = 7.956 Å
Er ×2 at 0.5000 0.5000 0.5000
Ru ×4 at 0.5000 0.0000 0.7500
Ru ×2 at 0.5000 0.5000 0.0000
Volume 63.5 Å³ per formula unit, formation energy 0.176 eV/atom

---

### Er3Ru2
Space group P6_3/m (No. 176), 10 atoms in the conventional cell
Cell: a = 7.488 Å, c = 4.639 Å
Er ×6 at 0.6949 0.6144 0.2500
Ru ×2 at 0.6667 0.3333 0.7500
Ru ×2 at 0.0000 0.0000 0.5000
Volume 112.6 Å³ per formula unit, formation energy -0.250 eV/atom

---

### Er3Ru
Space group Pnma (No. 62), 16 atoms in the conventional cell
Cell: a = 7.204 Å, b = 9.020 Å, c = 6.163 Å
Er ×8 at 0.1764 0.0626 0.3364
Er ×4 at 0.0387 0.2500 0.8710
Ru ×4 at 0.3833 0.2500 0.0428
Volume 100.1 Å³ per formula unit, formation energy -0.312 eV/atom

---

### ErRuSi
Space group Pnma (No. 62), 12 atoms in the conventional cell
Cell: a = 6.891 Å, b = 4.256 Å, c = 7.063 Å
Er ×4 at 0.9895 0.7500 0.3130
Si ×4 at 0.3022 0.7500 0.6066
Ru ×4 at 0.8456 0.2500 0.0655
Volume 51.8 Å³ per formula unit, formation energy -0.853 eV/atom

---

### ErTaRu2
Space group Fm-3m (No. 225), 16 atoms in the conventional cell
Cell: a = 6.458 Å
Er ×4 at 0.0000 0.0000 0.0000
Ta ×4 at 0.5000 0.5000 0.5000
Ru ×8 at 0.7500 0.2500 0.2500
Volume 67.3 Å³ per formula unit, formation energy -0.430 eV/atom

---

ErL2 in Fd-3m (No. 227): L = Co, Rh and Ir (±1.2 kcal/mol per atom)

compound,a (Å),volume per formula unit (Å³),shortest distance from L (Å),energy of formation (kcal/mol)
ErCo2,7.138,45.5,2.52,-16
ErRh2,7.427,51.2,2.63,-51
ErIr2,7.475,52.2,2.64,-56